Crystal structures (calculated, from a machine-learned potential, ±6 kJ/mol per atom)

UFe7Al3Si2
Space group Cm (No. 8), 26 atoms in the conventional cell
Cell: a = 11.910 Å, b = 4.813 Å, c = 8.396 Å, β = 134.32 °
U ×2 at 0.5005 0.5000 0.0057; neighbours 13 Fe at 2.85–3.24 Å, 3 Al at 3.00–3.07 Å, 4 Si at 3.18–3.24 Å, 2 U at 4.81 Å
Al ×2 at 0.4909 0.5000 0.6311; neighbours 7 Fe at 2.48–2.67 Å, 2 Si at 2.72 Å, 4 Al at 2.90–3.02 Å, 1 U at 3.07 Å
Al ×2 at 0.6463 0.0000 0.6355; neighbours 8 Fe at 2.49–2.98 Å, 3 Al at 2.51–3.02 Å, 2 Si at 2.68 Å, 1 U at 3.02 Å
Al ×2 at 0.3525 0.0000 0.3624; neighbours 8 Fe at 2.51–3.04 Å, 3 Al at 2.51–2.90 Å, 2 Si at 2.62 Å, 1 U at 3.00 Å
Fe ×2 at 0.4980 0.5000 0.3425; neighbours 5 Al at 2.48–3.04 Å, 2 Si at 2.53 Å, 6 Fe at 2.59–2.72 Å, 1 U at 2.85 Å
Fe ×2 at 0.5074 0.0000 0.7851; neighbours 2 Si at 2.42 Å, 4 Fe at 2.48–2.77 Å, 4 Al at 2.62–2.69 Å, 2 U at 3.07 Å
Fe ×2 at 0.4987 0.0000 0.2113; neighbours 2 Si at 2.44 Å, 6 Fe at 2.51–2.65 Å, 2 Al at 2.65–2.78 Å, 2 U at 2.97 Å
Fe ×2 at 0.2204 0.5000 0.2202; neighbours 2 Si at 2.40 Å, 5 Fe at 2.47–2.69 Å, 3 Al at 2.60–2.66 Å, 2 U at 3.05 Å
Fe ×2 at 0.7722 0.5000 0.7798; neighbours 2 Si at 2.40 Å, 5 Fe at 2.45–2.77 Å, 3 Al at 2.63 Å, 2 U at 3.09 Å
Fe ×4 at 0.7534 0.7478 0.5068; neighbours 7 Fe at 2.39–2.59 Å, 3 Al at 2.49–2.54 Å, 2 U at 3.23 Å
Si ×4 at 0.2532 0.7480 0.0064; neighbours 2 Si at 2.39–2.43 Å, 5 Fe at 2.40–2.53 Å, 3 Al at 2.62–2.72 Å, 2 U at 3.18–3.24 Å
Volume 172.2 Å³ per formula unit, formation energy -204 kJ/mol

---

U6Fe5Al8Si9
Space group Immm (No. 71), 56 atoms in the conventional cell
Cell: a = 4.051 Å, b = 12.181 Å, c = 18.254 Å
U ×4 at 0.0000 0.5000 0.8659; neighbours 6 Si at 2.88–2.89 Å, 4 Al at 3.00–3.16 Å, 6 Fe at 3.18–3.34 Å, 5 U at 3.85–4.90 Å
U ×8 at 0.5000 0.3153 0.3783; neighbours 6 Si at 2.90–3.43 Å, 3 Fe at 3.01–3.09 Å, 6 Al at 3.01–3.07 Å, 5 U at 3.85–4.50 Å
Al ×4 at 0.0000 0.5000 0.3856; neighbours 2 Si at 2.74 Å, 4 Al at 2.91–2.97 Å, 4 U at 3.03 Å
Al ×4 at 0.0000 0.3336 0.5000; neighbours 4 Si at 2.73–2.87 Å, 2 Al at 2.91 Å, 4 U at 3.01 Å
Al ×4 at 0.5000 0.5000 0.7331; neighbours 2 Fe at 2.42 Å, 4 Si at 2.60 Å, 2 Al at 2.97 Å, 4 U at 3.03–3.16 Å
Al ×4 at 0.5000 0.1417 0.5000; neighbours 4 Si at 2.59 Å, 2 Fe at 2.66 Å, 4 U at 3.00–3.07 Å
Fe ×8 at 0.5000 0.6822 0.7864; neighbours 4 Si at 2.28–2.31 Å, 1 Al at 2.42 Å, 2 Fe at 2.93 Å, 5 U at 3.01–3.34 Å
Fe ×2 at 0.0000 0.0000 0.5000; neighbours 4 Si at 2.46 Å, 4 Al at 2.66 Å, 4 U at 3.18 Å
Si ×8 at 0.0000 0.6336 0.7350; neighbours 3 Fe at 2.28–2.31 Å, 3 Al at 2.60–2.74 Å, 4 U at 2.89–3.43 Å
Si ×8 at 0.0000 0.1529 0.4117; neighbours 2 Fe at 2.31–2.46 Å, 3 Al at 2.59–2.73 Å, 4 U at 2.88–2.90 Å
Si ×2 at 0.5000 0.5000 0.5000; neighbours 4 Al at 2.87 Å, 4 U at 3.16 Å
Volume 450.4 Å³ per formula unit, formation energy -1247 kJ/mol

---

Sm6Fe11Al3
Space group I4cm (No. 108), 80 atoms in the conventional cell
Cell: a = 8.061 Å, c = 22.835 Å
Sm ×8 at 0.6623 0.1623 0.3124; neighbours 4 Fe at 2.89–3.27 Å, 10 Sm at 3.32–4.27 Å, 2 Al at 3.34 Å
Sm ×8 at 0.8318 0.3318 0.1940; neighbours 1 Fe at 3.12 Å, 5 Al at 3.22–3.27 Å, 10 Sm at 3.32–4.24 Å
Sm ×4 at 0.5000 0.5000 0.1072; neighbours 8 Fe at 3.04–3.18 Å, 5 Al at 3.22–3.26 Å, 5 Sm at 3.59–4.93 Å
Sm ×4 at 0.0000 0.0000 0.3912; neighbours 12 Fe at 3.03–3.25 Å, 1 Al at 3.23 Å, 5 Sm at 3.52–4.93 Å
Al ×4 at 0.0000 0.0000 0.2500; neighbours 10 Sm at 3.23–3.34 Å
Al ×8 at 0.6202 0.1202 0.0976; neighbours 6 Fe at 2.50–2.68 Å, 1 Al at 2.74 Å, 5 Sm at 3.22–3.27 Å
Fe ×8 at 0.6769 0.1769 0.4385; neighbours 9 Fe at 2.45–2.72 Å, 3 Sm at 2.89–3.16 Å
Fe ×8 at 0.8242 0.3242 0.0576; neighbours 6 Fe at 2.40–2.72 Å, 3 Al at 2.50–2.59 Å, 3 Sm at 3.12–3.18 Å
Fe ×16 at 0.2087 0.0680 0.4989; neighbours 10 Fe at 2.41–3.54 Å, 1 Al at 2.68 Å, 2 Sm at 3.03 Å
Fe ×4 at 0.5000 0.0000 0.4995; neighbours 10 Fe at 2.40–2.57 Å, 2 Al at 2.63 Å
Fe ×8 at 0.8841 0.3841 0.4032; neighbours 7 Fe at 2.50–2.64 Å, 5 Sm at 3.08–3.27 Å
Volume 371.0 Å³ per formula unit, formation energy -255 kJ/mol

---

SmFeAl
Space group Amm2 (No. 38), 24 atoms in the conventional cell
Cell: a = 8.812 Å, b = 5.446 Å, c = 9.303 Å
Sm ×4 at 0.6951 0.5000 0.1654; neighbours 5 Fe at 3.07–3.22 Å, 7 Al at 3.16–3.21 Å, 4 Sm at 3.30–3.44 Å
Sm ×4 at 0.8233 0.5000 0.8317; neighbours 7 Fe at 3.09–3.24 Å, 5 Al at 3.10–3.24 Å, 4 Sm at 3.11–3.33 Å
Al ×4 at 0.7610 0.5000 0.5038; neighbours 4 Fe at 2.64–2.75 Å, 2 Al at 2.81 Å, 6 Sm at 3.10–3.21 Å
Al ×4 at 0.5000 0.7469 0.9121; neighbours 2 Fe at 2.66–2.73 Å, 4 Al at 2.69–2.81 Å, 6 Sm at 3.18–3.24 Å
Fe ×2 at 0.5000 0.5000 0.6651; neighbours 6 Al at 2.66–2.75 Å, 6 Sm at 3.22–3.24 Å
Fe ×4 at 0.0000 0.2599 0.0880; neighbours 4 Fe at 2.62–2.83 Å, 2 Al at 2.66 Å, 6 Sm at 3.07–3.13 Å
Fe ×2 at 0.0000 0.5000 0.3328; neighbours 4 Fe at 2.63–2.76 Å, 2 Al at 2.64 Å, 6 Sm at 3.11–3.14 Å
Volume 55.8 Å³ per formula unit, formation energy -78 kJ/mol

---

Sm2Fe15Al2
Space group R-3m (No. 166), 57 atoms in the conventional cell
Cell: a = 8.519 Å, c = 12.616 Å
Sm ×6 at 0.3333 0.6667 0.3200; neighbours 18 Fe at 3.02–3.35 Å, 1 Al at 3.08 Å, 4 Sm at 3.87–4.93 Å
Al ×6 at 0.3333 0.6667 0.5642; neighbours 1 Al at 2.58 Å, 12 Fe at 2.59–2.83 Å, 1 Sm at 3.08 Å
Fe ×9 at 0.8333 0.1667 0.1667; neighbours 8 Fe at 2.46 Å, 2 Al at 2.59 Å, 2 Sm at 3.35 Å
Fe ×18 at 0.9621 0.6288 0.3333; neighbours 9 Fe at 2.47–3.48 Å, 2 Al at 2.83 Å, 2 Sm at 3.02 Å
Fe ×18 at 0.1662 0.8338 0.1758; neighbours 8 Fe at 2.46–2.64 Å, 1 Al at 2.62 Å, 3 Sm at 3.06–3.26 Å
Volume 264.3 Å³ per formula unit, formation energy -61 kJ/mol

---

SmFeAl
Space group Amm2 (No. 38), 24 atoms in the conventional cell
Cell: a = 8.674 Å, b = 5.460 Å, c = 9.473 Å
Sm ×4 at 0.1850 0.0000 0.6661; neighbours 7 Fe at 3.15–3.21 Å, 5 Al at 3.17 Å, 4 Sm at 3.21–3.33 Å
Sm ×4 at 0.3011 0.5000 0.8372; neighbours 5 Fe at 3.08–3.28 Å, 7 Al at 3.10–3.25 Å, 4 Sm at 3.27–3.45 Å
Al ×2 at 0.0000 0.5000 0.6612; neighbours 6 Fe at 2.62–2.83 Å, 6 Sm at 3.10–3.17 Å
Al ×4 at 0.5000 0.7437 0.5831; neighbours 4 Al at 2.66–2.80 Å, 2 Fe at 2.74 Å, 6 Sm at 3.17–3.25 Å
Al ×2 at 0.5000 0.0000 0.8370; neighbours 4 Al at 2.68–2.78 Å, 2 Fe at 2.70 Å, 6 Sm at 3.18–3.23 Å
Fe ×4 at 0.2409 0.0000 0.9951; neighbours 2 Fe at 2.56 Å, 4 Al at 2.62–2.74 Å, 6 Sm at 3.15–3.28 Å
Fe ×4 at 0.0000 0.7622 0.9193; neighbours 4 Fe at 2.56–2.86 Å, 2 Al at 2.63–2.83 Å, 6 Sm at 3.08–3.18 Å
Volume 56.1 Å³ per formula unit, formation energy -80 kJ/mol

---

TaFe4Al
Space group P-3m1 (No. 164), 12 atoms in the conventional cell
Cell: a = 4.805 Å, c = 7.686 Å
Ta ×2 at 0.6667 0.3333 0.9279; neighbours 12 Fe at 2.77–2.83 Å, 1 Al at 2.85 Å, 3 Ta at 2.99 Å
Al ×2 at 0.3333 0.6667 0.4431; neighbours 12 Fe at 2.72–2.82 Å, 1 Ta at 2.85 Å, 3 Al at 2.91 Å
Fe ×1 at 0.0000 0.0000 0.5000; neighbours 6 Fe at 2.38 Å, 6 Al at 2.81 Å
Fe ×1 at 0.0000 0.0000 0.0000; neighbours 6 Fe at 2.39 Å, 6 Ta at 2.83 Å
Fe ×6 at 0.8304 0.1696 0.2513; neighbours 6 Fe at 2.36–2.44 Å, 3 Al at 2.72–2.82 Å, 3 Ta at 2.77–2.83 Å
Volume 76.9 Å³ per formula unit, formation energy -77 kJ/mol

---

TbFe6Al6
Space group Immm (No. 71), 26 atoms in the conventional cell
Cell: a = 4.989 Å, b = 8.545 Å, c = 8.639 Å
Tb ×2 at 0.5000 0.5000 0.0000; neighbours 8 Al at 2.88–3.00 Å, 12 Fe at 3.23–3.28 Å
Al ×4 at 0.0000 0.0000 0.8464; neighbours 6 Fe at 2.59–2.61 Å, 3 Al at 2.65–2.82 Å, 1 Tb at 2.99 Å
Al ×4 at 0.5000 0.1625 0.0000; neighbours 6 Fe at 2.60–2.63 Å, 3 Al at 2.78–2.99 Å, 1 Tb at 2.88 Å
Al ×4 at 0.5000 0.0000 0.3069; neighbours 6 Fe at 2.52–2.64 Å, 4 Al at 2.82–2.99 Å, 2 Tb at 3.00 Å
Fe ×8 at 0.2500 0.7500 0.2500; neighbours 4 Fe at 2.49 Å, 6 Al at 2.52–2.61 Å, 2 Tb at 3.28 Å
Fe ×4 at 0.0000 0.7399 0.0000; neighbours 4 Fe at 2.50 Å, 6 Al at 2.59–2.64 Å, 2 Tb at 3.23 Å
Volume 184.1 Å³ per formula unit, formation energy -423 kJ/mol


Tb3Fe2Al4
Space group P-1 (No. 2), 18 atoms in the conventional cell
Cell: a = 5.386 Å, b = 5.391 Å, c = 13.391 Å, α = 89.35 °, β = 88.89 °, γ = 60.88 °
Tb ×2; neighbours 8 Al at 3.13–3.24 Å, 4 Fe at 3.17–3.24 Å, 4 Tb at 3.30–3.36 Å
Tb ×2; neighbours 5 Fe at 3.07–3.24 Å, 7 Al at 3.11–3.23 Å, 4 Tb at 3.25–3.36 Å
Tb ×2; neighbours 9 Al at 3.15–3.23 Å, 3 Fe at 3.20–3.23 Å, 4 Tb at 3.30–3.36 Å
Al ×2; neighbours 2 Fe at 2.69–2.70 Å, 4 Al at 2.72–2.79 Å, 6 Tb at 3.14–3.23 Å
Al ×2; neighbours 3 Fe at 2.63–2.74 Å, 3 Al at 2.73–2.79 Å, 6 Tb at 3.11–3.24 Å
Al ×1; neighbours 2 Fe at 2.70 Å, 4 Al at 2.75 Å, 6 Tb at 3.15–3.19 Å
Al ×1; neighbours 4 Fe at 2.69–2.73 Å, 2 Al at 2.73 Å, 6 Tb at 3.13–3.17 Å
Al ×2; neighbours 2 Fe at 2.69 Å, 4 Al at 2.72–2.77 Å, 6 Tb at 3.15–3.23 Å
Fe ×1; neighbours 4 Al at 2.64–2.69 Å, 2 Fe at 2.70 Å, 6 Tb at 3.12–3.23 Å
Fe ×2; neighbours 6 Al at 2.69–2.74 Å, 6 Tb at 3.20–3.24 Å
Fe ×1; neighbours 4 Al at 2.63–2.73 Å, 2 Fe at 2.70 Å, 6 Tb at 3.07–3.22 Å
Volume 169.8 Å³ per formula unit, formation energy -338 kJ/mol

TbFe4Al8
Space group I4/mmm (No. 139), 26 atoms in the conventional cell
Cell: a = 8.705 Å, c = 5.017 Å
Tb ×2; neighbours 12 Al at 2.97–3.16 Å, 8 Fe at 3.32 Å
Al ×8; neighbours 4 Fe at 2.63 Å, 5 Al at 2.72–2.79 Å, 1 Tb at 2.97 Å
Al ×8; neighbours 4 Fe at 2.52 Å, 6 Al at 2.72–2.79 Å, 2 Tb at 3.16 Å
Fe ×8; neighbours 2 Fe at 2.51 Å, 8 Al at 2.52–2.63 Å, 2 Tb at 3.32 Å
Volume 190.1 Å³ per formula unit, formation energy -492 kJ/mol

TcFeAl2
Space group P4/mmm (No. 123), 4 atoms in the conventional cell
Cell: a = 4.072 Å, c = 3.221 Å
Al ×2; neighbours 4 Tc at 2.60 Å, 4 Fe at 2.60 Å, 4 Al at 2.88 Å
Fe ×1; neighbours 8 Al at 2.60 Å, 4 Tc at 2.88 Å, 2 Fe at 3.22 Å
Tc ×1; neighbours 8 Al at 2.60 Å, 4 Fe at 2.88 Å, 2 Tc at 3.22 Å
Volume 53.4 Å³ per formula unit, formation energy -106 kJ/mol

ThFe3Al2
Space group Cmmm (No. 65), 12 atoms in the conventional cell
Cell: a = 5.358 Å, b = 8.810 Å, c = 4.120 Å
Th ×2; neighbours 10 Fe at 3.02–3.38 Å, 8 Al at 3.30 Å, 2 Th at 4.12 Å
Al ×4; neighbours 6 Fe at 2.58 Å, 2 Al at 2.68 Å, 4 Th at 3.30 Å
Fe ×4; neighbours 5 Fe at 2.48–3.14 Å, 4 Al at 2.59 Å, 3 Th at 3.02 Å
Fe ×2; neighbours 4 Fe at 2.48 Å, 4 Al at 2.58 Å, 4 Th at 3.38 Å
Volume 97.2 Å³ per formula unit, formation energy -161 kJ/mol

TiFeAl
Space group Amm2 (No. 38), 24 atoms in the conventional cell
Cell: a = 8.080 Å, b = 4.972 Å, c = 8.487 Å
Ti ×4; neighbours 5 Fe at 2.78–2.96 Å, 7 Al at 2.86–2.96 Å, 4 Ti at 3.00–3.21 Å
Ti ×4; neighbours 5 Al at 2.78–2.96 Å, 7 Fe at 2.82–2.96 Å, 4 Ti at 2.87–3.03 Å
Al ×4; neighbours 4 Fe at 2.44–2.47 Å, 2 Al at 2.59 Å, 6 Ti at 2.78–2.96 Å
Al ×4; neighbours 2 Fe at 2.40–2.52 Å, 4 Al at 2.43–2.59 Å, 6 Ti at 2.91–2.96 Å
Fe ×2; neighbours 6 Al at 2.40–2.52 Å, 6 Ti at 2.96 Å
Fe ×4; neighbours 4 Fe at 2.37–2.60 Å, 2 Al at 2.44 Å, 6 Ti at 2.78–2.88 Å
Fe ×2; neighbours 4 Fe at 2.37–2.55 Å, 2 Al at 2.47 Å, 6 Ti at 2.82–2.87 Å
Volume 42.6 Å³ per formula unit, formation energy -98 kJ/mol

Ti6Fe7Al16
Space group Fm-3m (No. 225), 116 atoms in the conventional cell
Cell: a = 11.827 Å
Ti ×24; neighbours 8 Al at 2.74–2.83 Å, 5 Fe at 2.99–3.41 Å, 4 Ti at 3.53 Å
Al ×32; neighbours 3 Fe at 2.42 Å, 3 Al at 2.70 Å, 3 Ti at 2.74 Å
Al ×32; neighbours 4 Fe at 2.45–2.60 Å, 6 Al at 2.70–2.82 Å, 3 Ti at 2.83 Å
Fe ×24; neighbours 8 Al at 2.42–2.60 Å, 4 Ti at 2.99 Å
Fe ×4; neighbours 8 Al at 2.45 Å, 6 Ti at 3.41 Å
Volume 413.6 Å³ per formula unit, formation energy -949 kJ/mol